Relaxed crystal structure (computed, machine-learned potential, ±0.03 eV per atom)

### Na4La3TaSi3S3O24
Space group P1 (No. 1), 114 atoms in the conventional cell
Cell: a = 9.029 Å, b = 9.095 Å, c = 23.548 Å, α = 90.30 °, β = 90.26 °, γ = 119.29 °
Na: neighbours 4 to 7 O at 2.19–3.04 Å
La: neighbours 7 to 9 O at 2.19–3.39 Å
Ta: neighbours 6 O at 1.84–2.23 Å
Si: neighbours 4 O at 1.57–1.71 Å
S: neighbours 4 O at 1.44–1.51 Å
O: neighbours 0 to 1 Si at 1.57–1.71 Å, 0 to 2 La at 2.19–3.39 Å, 0 to 3 Na at 2.19–3.04 Å, 0 to 1 S at 1.44–1.51 Å, 0 to 1 Ta at 1.84–2.23 Å
Volume 562.1 Å³ per formula unit, formation energy -101.61 eV per formula unit